Polymorphs of MgMn4O8 (computed, ±2 kcal/mol)

A) R-3m, 146.2 Å³ per formula unit, energy above the lowest 1.5 kcal/mol; a = 5.763 Å, c = 15.252 Å
   Mg (0.000, 0.000, 0.000): 6 O at 2.04 Å
   Mn (0.667, 0.333, 0.833): 6 O at 2.18 Å
   Mn (0.333, 0.167, 0.667): 6 O at 1.90–1.93 Å
   O (0.356, 0.178, 0.934): 3 Mn at 1.90–2.18 Å, 1 Mg at 2.04 Å
   O (0.000, 0.000, 0.731): 3 Mn at 1.93 Å

B) C2/m, 141.8 Å³ per formula unit, energy above the lowest 0.0 kcal/mol; a = 10.451 Å, b = 5.661 Å, c = 5.178 Å, β = 112.2 °
   Mg (0.000, 0.000, 0.500): 6 O at 2.04–2.11 Å
   Mn (0.246, 0.500, 0.962): 6 O at 1.93–2.27 Å
   Mn (0.500, 0.756, 0.000): 6 O at 1.85–1.93 Å, 1 Mn at 2.76 Å
   O (0.392, 0.000, 0.790): 3 Mn at 1.85–2.27 Å
   O (0.398, 0.500, 0.767): 3 Mn at 1.93–2.18 Å, 1 Mg at 2.04 Å
   O (0.125, 0.765, 0.807): 3 Mn at 1.93–1.95 Å, 1 Mg at 2.11 Å

C) C2/m, 132.4 Å³ per formula unit, energy above the lowest 3.1 kcal/mol; a = 9.694 Å, b = 5.578 Å, c = 6.260 Å, β = 128.5 °
   Mg (0.000, 0.500, 0.500): 6 O at 1.95–2.06 Å
   Mn (0.814, 0.000, 0.567): 5 O at 1.93–2.05 Å
   Mn (0.750, 0.750, 0.000): 6 O at 1.86–1.96 Å, 2 Mn at 2.79 Å
   O (0.795, 0.736, 0.351): 3 Mn at 1.93–1.96 Å, 1 Mg at 2.06 Å
   O (0.589, 0.000, 0.878): 2 Mn at 1.86 Å, 1 Mg at 1.95 Å
   O (0.917, 0.000, 0.138): 3 Mn at 1.89–2.05 Å

---

Mg14LMn (Amm2), L = Y, Zr, Nb and Mo (±0.05 eV/atom)

compound: Mg14YMn, Mg14ZrMn, Mg14NbMn, Mg14MoMn
a (Å): 10.260, 10.135, 10.061, 10.016
b (Å): 6.372, 6.285, 6.219, 6.197
c (Å): 11.242, 11.088, 10.964, 10.864
volume per formula unit (Å³): 367.5, 353.2, 343.0, 337.1
formation energy from the elements (eV/atom): 0.021, 0.044, 0.096, 0.129

---

Crystal structure (±0.05 eV per atom)

### Mg5Mn4
Space group P1 (No. 1), 36 atoms in the conventional cell
Cell: a = 2.957 Å, b = 9.682 Å, c = 24.027 Å, α = 90.01 °, β = 90.00 °, γ = 90.30 °
Mg ×1; neighbours 6 Mn at 2.87–3.14 Å, 7 Mg at 2.96–3.52 Å
Mg ×1; neighbours 7 Mg at 2.96–3.43 Å, 6 Mn at 2.96–3.20 Å
Mg ×1; neighbours 7 Mg at 2.96–3.43 Å, 6 Mn at 2.96–3.20 Å
Mg ×1; neighbours 6 Mn at 2.87–3.14 Å, 6 Mg at 2.96–3.52 Å
Mg ×1; neighbours 6 Mn at 2.91–3.02 Å, 7 Mg at 2.96–3.52 Å
Mg ×1; neighbours 6 Mn at 2.90–3.11 Å, 7 Mg at 2.96–3.43 Å
Mg ×1; neighbours 6 Mn at 2.90–3.11 Å, 7 Mg at 2.96–3.43 Å
Mg ×1; neighbours 6 Mn at 2.91–3.02 Å, 6 Mg at 2.96–3.52 Å
Mg ×1; neighbours 3 Mn at 2.88 Å, 9 Mg at 2.96–3.20 Å
Mg ×1; neighbours 3 Mn at 2.92–2.97 Å, 9 Mg at 2.96–3.22 Å
Mg ×1; neighbours 3 Mn at 2.92–2.97 Å, 9 Mg at 2.96–3.21 Å
Mg ×1; neighbours 3 Mn at 2.88 Å, 9 Mg at 2.96–3.20 Å
Mg ×1; neighbours 8 Mn at 2.91–3.24 Å, 5 Mg at 2.96–3.21 Å
Mg ×1; neighbours 6 Mn at 2.92–3.04 Å, 6 Mg at 2.96–3.14 Å
Mg ×1; neighbours 6 Mn at 2.92–3.04 Å, 6 Mg at 2.96–3.14 Å
Mg ×1; neighbours 8 Mn at 2.90–3.24 Å, 5 Mg at 2.96–3.22 Å
Mg ×1; neighbours 7 Mn at 2.92–3.00 Å, 6 Mg at 2.96–3.37 Å
Mg ×1; neighbours 5 Mn at 2.84–2.96 Å, 7 Mg at 2.96–3.25 Å
Mg ×1; neighbours 5 Mn at 2.84–2.96 Å, 7 Mg at 2.96–3.25 Å
Mg ×1; neighbours 7 Mn at 2.92–3.00 Å, 6 Mg at 2.96–3.37 Å
Mn ×1; neighbours 4 Mn at 2.71–2.96 Å, 7 Mg at 2.89–3.00 Å
Mn ×1; neighbours 4 Mn at 2.71–2.96 Å, 7 Mg at 2.89–3.00 Å
Mn ×1; neighbours 5 Mn at 2.69–2.96 Å, 6 Mg at 2.92–3.02 Å
Mn ×1; neighbours 5 Mn at 2.69–2.96 Å, 6 Mg at 2.86–3.11 Å
Mn ×1; neighbours 5 Mn at 2.69–2.96 Å, 6 Mg at 2.86–3.11 Å
Mn ×1; neighbours 5 Mn at 2.68–2.96 Å, 6 Mg at 2.92–3.02 Å
Mn ×1; neighbours 4 Mn at 2.75–2.96 Å, 8 Mg at 2.95–3.24 Å
Mn ×1; neighbours 5 Mn at 2.71–2.96 Å, 6 Mg at 2.87–2.92 Å
Mn ×1; neighbours 5 Mn at 2.71–2.96 Å, 6 Mg at 2.87–2.92 Å
Mn ×1; neighbours 4 Mn at 2.75–2.96 Å, 8 Mg at 2.95–3.24 Å
Mn ×1; neighbours 4 Mn at 2.69–2.96 Å, 7 Mg at 2.88–2.94 Å
Mn ×1; neighbours 4 Mn at 2.69–2.96 Å, 7 Mg at 2.84–2.95 Å
Mn ×1; neighbours 4 Mn at 2.69–2.96 Å, 7 Mg at 2.84–2.96 Å
Mn ×1; neighbours 4 Mn at 2.68–2.96 Å, 7 Mg at 2.88–2.94 Å
Mn ×1; neighbours 3 Mn at 2.80–2.96 Å, 9 Mg at 2.97–3.20 Å
Mn ×1; neighbours 3 Mn at 2.80–2.96 Å, 9 Mg at 2.97–3.20 Å
Volume 172.0 Å³ per formula unit, formation energy 1.60 eV per formula unit

---

Mg6RMn (Amm2), R = Cr, Fe, Co, Ni and Cu (±1.2 kcal/mol per atom)

- Mg6CrMn: a 4.954 Å, b 6.188 Å, c 10.734 Å, formation energy 33 kcal/mol
- Mg6FeMn: a 4.878 Å, b 6.067 Å, c 10.616 Å, formation energy 34 kcal/mol
- Mg6CoMn: a 4.823 Å, b 6.002 Å, c 10.588 Å, formation energy 28 kcal/mol
- Mg6NiMn: a 4.803 Å, b 6.039 Å, c 10.535 Å, formation energy 16 kcal/mol
- Mg6CuMn: a 4.842 Å, b 6.144 Å, c 10.592 Å, formation energy 16 kcal/mol

---

Mg6GMn (Amm2), G = Y, Zr, Nb and Mo (±0.05 eV per atom)

| compound | a (Å) | b (Å) | c (Å) | G–Mn distance (Å) | energy of formation (eV per formula unit) |
| --- | --- | --- | --- | --- | --- |
| Mg6YMn | 5.057 | 6.441 | 11.395 | 3.13 | 0.40 |
| Mg6ZrMn | 4.955 | 6.225 | 11.133 | 2.94 | 0.77 |
| Mg6NbMn | 4.870 | 6.065 | 10.966 | 2.81 | 1.44 |
| Mg6MoMn | 4.824 | 5.991 | 10.807 | 2.78 | 1.88 |

---

Polymorphs of Mg2Mn3O8 (±7 meV/atom)

1) Cmce, 134.3 Å³ per formula unit, relative energy 61 meV/atom
   Mg: 4 O at 1.93–2.10 Å
   Mn: 6 O at 1.86–1.98 Å
   O: 2 to 3 Mn at 1.86–1.98 Å, 1 Mg at 1.93–2.10 Å
2) P6_3mc, 131.2 Å³ per formula unit, relative energy 16 meV/atom
   Mg: 4 to 6 O at 1.91–2.09 Å
   Mn: 6 O at 1.86–1.96 Å, 2 Mn at 2.82 Å
   O: 2 to 3 Mn at 1.86–1.96 Å, 0 to 2 Mg at 1.91–2.09 Å
3) R3m, 137.9 Å³ per formula unit, relative energy 59 meV/atom
   Mg: 4 to 6 O at 1.93–2.06 Å
   Mn: 6 O at 1.86–1.98 Å, 2 Mn at 2.81 Å
   O: 2 to 3 Mn at 1.86–1.98 Å, 0 to 2 Mg at 1.93–2.06 Å
4) Pmn2_1, 130.7 Å³ per formula unit, relative energy 0 meV/atom
   Mg: 4 to 6 O at 1.94–2.17 Å
   Mn: 6 O at 1.84–1.98 Å, 0 to 1 Mn at 2.76 Å
   O: 2 to 3 Mn at 1.84–1.98 Å, 1 to 2 Mg at 1.94–2.17 Å

---

Polymorphs of MgMn4O6 (±7 kJ/mol)

a) P2_1, 123.8 Å³ per formula unit, energy above the lowest 0.0 kJ/mol; a = 3.187 Å, b = 15.664 Å, c = 4.971 Å, β = 94.2 °
   Mg: 4 O at 1.95–2.00 Å
   Mn: 5 to 6 O at 1.90–2.60 Å
   O: 2 to 6 Mn at 1.90–2.60 Å, 0 to 2 Mg at 1.95–2.00 Å

b) P1, 117.6 Å³ per formula unit, energy above the lowest 52.0 kJ/mol; a = 5.189 Å, b = 5.205 Å, c = 5.645 Å, α = 113.4 °, β = 90.4 °, γ = 119.7 °
   Mg: 6 O at 2.00–2.50 Å
   Mn: 6 O at 1.90–2.53 Å, 0 to 2 Mn at 2.60–2.68 Å
   O: 4 Mn at 1.90–2.53 Å, 1 Mg at 2.00–2.50 Å

c) P-1, 117.6 Å³ per formula unit, energy above the lowest 21.0 kJ/mol; a = 5.088 Å, b = 5.213 Å, c = 5.686 Å, α = 89.0 °, β = 64.1 °, γ = 62.9 °
   Mg: 6 O at 2.03–2.08 Å
   Mn: 6 O at 1.90–2.63 Å
   O: 4 Mn at 1.90–2.63 Å, 1 Mg at 2.03–2.08 Å

---

Crystal structure (±1.2 kcal/mol per atom)

### Mg3Mn
Space group Pmm2 (No. 25), 4 atoms in the conventional cell
Cell: a = 3.103 Å, b = 4.954 Å, c = 5.353 Å
Mg ×1 at 0.0000 0.5000 0.6652; neighbours 8 Mg at 3.07–3.10 Å, 4 Mn at 3.08–3.11 Å
Mg ×1 at 0.0000 0.0000 0.3256; neighbours 8 Mg at 3.02–3.17 Å, 4 Mn at 3.04 Å
Mg ×1 at 0.5000 0.0000 0.8414; neighbours 10 Mg at 3.02–3.17 Å, 2 Mn at 3.03 Å
Mn ×1 at 0.5000 0.5000 0.1678; neighbours 10 Mg at 3.03–3.11 Å, 2 Mn at 3.10 Å
Volume 82.3 Å³ per formula unit, formation energy 10 kcal/mol